Mixtures of solids and their lowest-energy products at 0 K (calculated, machine-learned potential)

HgO + ZrO2: no products of lower energy found

CdTe + Tl: no products of lower energy found

3 WTe2 + 4 Ho → 3 W + 2 Ho2Te3
Formation energies (kJ/mol): WTe2 −45.0; Ho 0.0; W 0.0; Ho2Te3 −794.7.
ΔE = 3×(0.0) + 2×(−794.7) − 3×(−45.0) − 4×(0.0) ≈ −1454 ± 50 kJ/mol

2 Ga2O3 + 3 Zr → 4 Ga + 3 ZrO2
Formation energies (kJ/mol): Ga2O3 −1099; Zr 0; Ga 0; ZrO2 −1100.
ΔE = 4×(0) + 3×(−1100) − 2×(−1099) − 3×(0) = −1102 ± 20 kJ/mol

BeF2 + FeF2: no products of lower energy found

TaCl5 + AuCl3: no products of lower energy found

Ho2Te3 + PuTe2: no products of lower energy found

4 CrI3 + 4 Tl → 3 CrI2 + Tl4CrI6
Formation energies (kJ/mol): CrI3 −226.8; Tl 0.0; CrI2 −168.3; Tl4CrI6 −671.2.
ΔE = 3×(−168.3) + 1×(−671.2) − 4×(−226.8) − 4×(0.0) ≈ −269 ± 40 kJ/mol

5 HgO + 2 Ta = 5 Hg + Ta2O5   −388 ± 5 kcal/mol
SbBr3 + GdBr3: no products of lower energy found
OsBr4 + MgBr2: no products of lower energy found
CrCl3 + KCl: no products of lower energy found
WO2 + Tc: no products of lower energy found
PrCl3 + Pd: no products of lower energy found

Reactions of solids, 0 K

HgO + Nd2O3 = HgNd2O4
Formation energies (eV): HgO -0.93; Nd2O3 -18.72; HgNd2O4 -20.10.
ΔE = 1×(-20.10) − 1×(-0.93) − 1×(-18.72) = -0.45 ± 0.12 eV

Ga2Se3 + FeSe = Ga2FeSe4
Formation energies (eV): Ga2Se3 -3.71; FeSe -0.59; Ga2FeSe4 -4.53.
ΔE = 1×(-4.53) − 1×(-3.71) − 1×(-0.59) = -0.23 ± 0.2 eV

3 ZnS + Al2S3 = Zn3Al2S6
Formation energies (eV): ZnS -2.093; Al2S3 -6.615; Zn3Al2S6 -12.777.
ΔE = 1×(-12.777) − 3×(-2.093) − 1×(-6.615) ≈ 0.12 ± 0.3 eV

AlCl3 + TlCl = TlAlCl4
Formation energies (eV): AlCl3 -7.37; TlCl -2.10; TlAlCl4 -9.96.
ΔE = 1×(-9.96) − 1×(-7.37) − 1×(-2.10) = -0.49 ± 0.04 eV

PdF2 + PbF2 = PdPbF4
Formation energies (eV): PdF2 -3.74; PbF2 -6.96; PdPbF4 -11.04.
ΔE = 1×(-11.04) − 1×(-3.74) − 1×(-6.96) = -0.34 ± 0.04 eV

4 MoO3 + Sm2O3 = Sm2Mo4O15
Formation energies (eV): MoO3 -7.804; Sm2O3 -18.840; Sm2Mo4O15 -52.319.
ΔE = 1×(-52.319) − 4×(-7.804) − 1×(-18.840) ≈ -2.26 ± 0.3 eV

GaBr3 + TlBr = TlGaBr4
Formation energies (eV): GaBr3 -3.87; TlBr -1.71; TlGaBr4 -6.04.
ΔE = 1×(-6.04) − 1×(-3.87) − 1×(-1.71) = -0.46 ± 0.04 eV

LiF + 3 CsF = Cs3LiF4
Formation energies (eV): LiF -6.424; CsF -5.755; Cs3LiF4 -23.628.
ΔE = 1×(-23.628) − 1×(-6.424) − 3×(-5.755) ≈ 0.06 ± 0.06 eV

Crystal structures of SrHg2Pb (±3 kJ/mol)

a) Fm-3m, 107.5 Å³ per formula unit, energy above the lowest 0.0 kJ/mol
   Sr: 8 Hg at 3.27 Å, 6 Pb at 3.77 Å
   Hg: 4 Pb at 3.27 Å, 4 Sr at 3.27 Å
   Pb: 8 Hg at 3.27 Å, 6 Sr at 3.77 Å
b) Fmmm, 107.4 Å³ per formula unit, energy above the lowest 0.0 kJ/mol
   Sr: 8 Hg at 3.27 Å, 6 Pb at 3.74–3.81 Å
   Hg: 4 Sr at 3.27 Å, 4 Pb at 3.27 Å
   Pb: 8 Hg at 3.27 Å, 6 Sr at 3.74–3.81 Å

Relaxed crystal structure (±5 kJ/mol per atom)

### Sr2HgPb
Space group Fm-3m (No. 225), 16 atoms in the conventional cell
Cell: a = 8.000 Å
Sr ×8 at 0.7500 0.7500 0.7500; neighbours 4 Pb at 3.46 Å, 4 Hg at 3.46 Å, 6 Sr at 4.00 Å
Hg ×4 at 0.0000 0.0000 0.0000; neighbours 8 Sr at 3.46 Å
Pb ×4 at 0.5000 0.5000 0.5000; neighbours 8 Sr at 3.46 Å
Volume 128.0 Å³ per formula unit, formation energy -271 kJ/mol
Same arrangement of atoms: Ca2MgCd, MgLa2Zn, MgY2Al, La2ZnIn

Relaxed crystal structure (±0.7 kcal/mol per atom)

Cs2HgPdF6
Space group Fm-3m (No. 225), 40 atoms in the conventional cell
Cell: a = 8.887 Å
Cs ×8 at 0.2500 0.7500 0.7500; neighbours 12 F at 3.14 Å
Hg ×4 at 0.0000 0.0000 0.0000; neighbours 6 F at 2.27 Å
Pd ×4 at 0.0000 0.0000 0.5000; neighbours 6 F at 2.17 Å
F ×24 at 0.7442 0.5000 0.5000; neighbours 1 Pd at 2.17 Å, 1 Hg at 2.27 Å, 4 Cs at 3.14 Å
Volume 175.5 Å³ per formula unit, formation energy −485 kcal/mol

Crystal structures of PdHg (±1.3 kJ/mol)

1) P2_13, 34.6 Å³ per formula unit, relative energy 20.9 kJ/mol; a = 5.172 Å
   Hg (0.344, 0.156, 0.844): 7 Pd at 2.76–2.78 Å, 6 Hg at 3.20 Å
   Pd (0.654, 0.846, 0.154): 7 Hg at 2.76–2.78 Å, 6 Pd at 3.19 Å

2) P4/mmm, 33.5 Å³ per formula unit, relative energy 0.0 kJ/mol; a = 3.029 Å, c = 3.646 Å
   Hg (0.500, 0.500, 0.000): 8 Pd at 2.81 Å, 4 Hg at 3.03 Å
   Pd (0.000, 0.000, 0.500): 8 Hg at 2.81 Å, 4 Pd at 3.03 Å

Crystal structures of Pd3Hg (±3 kJ/mol)

1) P6_3/mmc, 62.4 Å³ per formula unit, energy above the lowest 8.9 kJ/mol; a = 5.593 Å, c = 4.604 Å
   Hg (0.333, 0.667, 0.750): 12 Pd at 2.80–2.82 Å
   Pd (0.165, 0.330, 0.250): 8 Pd at 2.77–2.82 Å, 4 Hg at 2.80–2.82 Å

2) Pm-3m, 62.2 Å³ per formula unit, energy above the lowest 8.9 kJ/mol; a = 3.961 Å
   Hg (0.500, 0.500, 0.500): 12 Pd at 2.80 Å
   Pd (0.500, 0.000, 0.000): 4 Hg at 2.80 Å, 8 Pd at 2.80 Å

3) I4/mmm, 62.2 Å³ per formula unit, energy above the lowest 0.0 kJ/mol; a = 3.981 Å, c = 7.851 Å
   Hg (0.500, 0.500, 0.500): 12 Pd at 2.80–2.82 Å
   Pd (0.000, 0.500, 0.250): 8 Pd at 2.80–2.82 Å, 4 Hg at 2.80 Å
   Pd (0.500, 0.500, 0.000): 8 Pd at 2.80 Å, 4 Hg at 2.82 Å

Relaxed crystal structure (±0.03 eV/atom)

HgPd2P2O8
Space group Fddd (No. 70), 104 atoms in the conventional cell, origin choice 2
Cell: a = 6.918 Å, b = 11.335 Å, c = 15.745 Å
Hg ×8 at 0.1250 0.1250 0.6250; neighbours 8 O at 2.32–2.63 Å
P ×16 at 0.1250 0.1250 0.8298; neighbours 4 O at 1.53 Å
Pd ×16 at 0.2500 0.5000 0.7500; neighbours 4 O at 2.00 Å
O ×32 at 0.3041 0.1237 0.7725; neighbours 1 P at 1.53 Å, 1 Pd at 2.00 Å, 1 Hg at 2.63 Å
O ×32 at 0.1219 0.7370 0.3861; neighbours 1 P at 1.55 Å, 1 Pd at 2.01 Å, 1 Hg at 2.32 Å
Volume 154.3 Å³ per formula unit, formation energy -1.615 eV/atom

Crystal structures of PdHg3 (±0.6 kcal/mol)

A) Pm-3m, 74.0 Å³ per formula unit, relative energy 0.7 kcal/mol; a = 4.199 Å
   Hg (0.000, 0.500, 0.000): 4 Pd at 2.97 Å, 8 Hg at 2.97 Å
   Pd (0.500, 0.500, 0.500): 12 Hg at 2.97 Å

B) P6_3/mmc, 74.0 Å³ per formula unit, relative energy 0.0 kcal/mol; a = 5.940 Å, c = 4.843 Å
   Hg (0.170, 0.340, 0.250): 8 Hg at 2.91–3.03 Å, 4 Pd at 2.95–2.97 Å
   Pd (0.333, 0.667, 0.750): 12 Hg at 2.95–2.97 Å